# Relaxed crystal structure (computed, ±0.05 eV/atom)

K3CaHP2O8
Space group Cm (No. 8), 30 atoms in the conventional cell
Cell: a = 9.836 Å, b = 5.697 Å, c = 7.369 Å, β = 93.93 °
K ×2 at 0.0071 0.0000 0.5053
K ×2 at 0.6690 0.0000 0.1886
K ×2 at 0.3337 0.0000 0.8149
Ca ×2 at 0.0014 0.0000 0.9965
P ×2 at 0.6637 0.0000 0.7434
P ×2 at 0.3381 0.0000 0.2498
H ×2 at 0.4774 0.0000 0.4941
O ×2 at 0.8192 0.0000 0.7800
O ×2 at 0.1839 0.0000 0.2208
O ×2 at 0.6247 0.0000 0.5373
O ×2 at 0.3727 0.0000 0.4636
O ×4 at 0.6029 0.7799 0.8290
O ×4 at 0.4016 0.2202 0.1738
Volume 206.0 Å³ per formula unit, formation energy -2.659 eV/atom